Crystal structures (computed, ±0.03 eV/atom)

ZnCoLaCrO6
Space group Pc (No. 7), 20 atoms in the conventional cell
Cell: a = 5.190 Å, b = 5.240 Å, c = 9.156 Å, β = 124.52 °
La ×2 at 0.7539 0.2816 0.7507; neighbours 12 O at 2.32–3.09 Å
Zn ×2 at 0.2439 0.7838 0.7568; neighbours 5 O at 2.05–2.31 Å
Cr ×2 at 0.9936 0.2398 0.5017; neighbours 6 O at 1.80–2.03 Å
Co ×2 at 0.4964 0.2456 0.9988; neighbours 6 O at 1.88–1.99 Å
O ×2 at 0.3164 0.8018 0.2523; neighbours 1 Co at 1.91 Å, 1 Cr at 1.94 Å, 1 Zn at 2.21 Å, 2 La at 2.32–2.94 Å
O ×2 at 0.1806 0.0125 0.9503; neighbours 1 Cr at 1.85 Å, 1 Co at 1.88 Å, 1 Zn at 2.31 Å, 2 La at 2.38–3.09 Å
O ×2 at 0.7696 0.0248 0.5414; neighbours 1 Cr at 1.80 Å, 1 Co at 1.88 Å, 2 La at 2.38–3.07 Å
O ×2 at 0.2539 0.5466 0.9466; neighbours 1 Co at 1.90 Å, 1 Cr at 2.03 Å, 1 Zn at 2.11 Å, 2 La at 2.57–2.67 Å
O ×2 at 0.8643 0.5510 0.5541; neighbours 1 Cr at 1.93 Å, 1 Co at 1.99 Å, 1 Zn at 2.16 Å, 2 La at 2.59–2.65 Å
O ×2 at 0.6273 0.2616 0.2473; neighbours 1 Co at 1.97 Å, 1 Cr at 2.01 Å, 1 Zn at 2.05 Å, 2 La at 2.48–2.92 Å
Volume 102.6 Å³ per formula unit, formation energy -2.160 eV/atom

SrAl2S4
Space group Fddd (No. 70), 224 atoms in the conventional cell, origin choice 2
Cell: a = 12.098 Å, b = 20.364 Å, c = 20.751 Å
Sr ×16 at 0.1250 0.1250 0.8735; neighbours 8 S at 3.08–3.10 Å
Sr ×8 at 0.6250 0.1250 0.1250; neighbours 8 S at 3.10 Å
Sr ×8 at 0.1250 0.1250 0.1250; neighbours 8 S at 3.10 Å
Al ×32 at 0.8779 0.2374 0.2495; neighbours 4 S at 2.22–2.26 Å
Al ×32 at 0.8343 0.5531 0.7501; neighbours 4 S at 2.23–2.26 Å
S ×32 at 0.7358 0.1743 0.7508; neighbours 2 Al at 2.23–2.26 Å, 2 Sr at 3.10 Å
S ×32 at 0.9990 0.0004 0.9184; neighbours 2 Al at 2.26 Å, 2 Sr at 3.10 Å
S ×32 at 0.7493 0.2500 0.9180; neighbours 2 Al at 2.26 Å, 2 Sr at 3.08–3.10 Å
S ×32 at 0.4918 0.0956 0.2492; neighbours 2 Al at 2.22–2.26 Å, 2 Sr at 3.10 Å
Volume 159.8 Å³ per formula unit, formation energy -1.755 eV/atom